# Crystal structure (calculated, ±3 kJ/mol per atom)

### Mg2Fe2O5
Space group P1 (No. 1), 72 atoms in the conventional cell
Cell: a = 5.872 Å, b = 6.022 Å, c = 24.317 Å, α = 83.87 °, β = 89.85 °, γ = 60.83 °
Mg: neighbours 4 to 6 O at 1.91–2.26 Å
Fe: neighbours 4 to 6 O at 1.79–2.35 Å
O: neighbours 1 to 3 Fe at 1.79–2.35 Å, 1 to 4 Mg at 1.91–2.26 Å
Volume 93.2 Å³ per formula unit, formation energy -1950 kJ/mol